## Relaxed crystal structure (calculated, machine-learned potential, ±1.2 kcal/mol per atom)

Rb2ZnH8P4O16
Space group P-1 (No. 2), 31 atoms in the conventional cell
Cell: a = 6.901 Å, b = 7.335 Å, c = 7.703 Å, α = 81.39 °, β = 70.34 °, γ = 84.98 °
Rb ×2; neighbours 11 O at 2.86–3.68 Å
Zn ×1; neighbours 6 O at 2.06–2.11 Å
P ×2; neighbours 4 O at 1.50–1.61 Å
P ×2; neighbours 4 O at 1.49–1.60 Å
H ×2; neighbours 1 O at 1.01 Å
H ×2; neighbours 1 O at 1.01 Å
H ×2; neighbours 1 O at 0.98 Å
H ×2; neighbours 1 O at 0.98 Å
O ×2; neighbours 1 P at 1.50 Å, 1 Zn at 2.09 Å, 2 Rb at 3.13–3.68 Å
O ×2; neighbours 1 H at 1.01 Å, 1 P at 1.56 Å, 1 Rb at 2.86 Å
O ×2; neighbours 1 P at 1.50 Å, 1 Rb at 3.02 Å
O ×2; neighbours 2 P at 1.60 Å, 1 Rb at 3.33 Å
O ×2; neighbours 1 P at 1.50 Å, 1 Zn at 2.06 Å, 2 Rb at 2.90–3.10 Å
O ×2; neighbours 1 P at 1.49 Å, 1 Rb at 3.31 Å
O ×2; neighbours 1 H at 1.01 Å, 1 P at 1.57 Å, 2 Rb at 2.96–3.54 Å
O ×2; neighbours 2 H at 0.98 Å, 1 Zn at 2.11 Å, 1 Rb at 3.08 Å
Volume 362.7 Å³ per formula unit, formation energy -1420 kcal/mol